## Relaxed crystal structures (calculated, machine-learned potential, ±0.05 eV per atom)

### SrAuSb
Space group Pmn2_1 (No. 31), 6 atoms in the conventional cell
Cell: a = 4.660 Å, b = 5.351 Å, c = 6.944 Å
Sr ×2 at 0.5000 0.8310 0.7554; neighbours 4 Au at 2.99–3.18 Å, 6 Sb at 3.41–3.69 Å, 6 Sr at 4.56–4.66 Å
Sb ×2 at 0.0000 0.2971 0.7677; neighbours 3 Au at 2.76 Å, 6 Sr at 3.41–3.69 Å
Au ×2 at 0.0000 0.6480 0.4769; neighbours 3 Sb at 2.76 Å, 4 Sr at 2.99–3.18 Å
Volume 86.6 Å³ per formula unit, formation energy -2.39 eV per formula unit

---

### Sr2AuSb
Space group Fm-3m (No. 225), 16 atoms in the conventional cell
Cell: a = 7.804 Å
Sr ×8 at 0.7500 0.7500 0.2500; neighbours 4 Sb at 3.38 Å, 4 Au at 3.38 Å, 6 Sr at 3.90 Å
Sb ×4 at 0.0000 0.0000 0.0000; neighbours 8 Sr at 3.38 Å
Au ×4 at 0.5000 0.5000 0.5000; neighbours 8 Sr at 3.38 Å
Volume 118.8 Å³ per formula unit, formation energy -3.86 eV per formula unit
Same arrangement of atoms: Y2HgTl, K2HgTe, Ca2TlPb, Pm2CdGe

---

### Tb5Au2Sb
Space group P1 (No. 1), 16 atoms in the conventional cell
Cell: a = 7.233 Å, b = 7.385 Å, c = 8.211 Å, α = 71.68 °, β = 88.37 °, γ = 88.46 °
Tb ×1 at 0.4534 0.6525 0.2831; neighbours 4 Au at 3.05–3.53 Å, 2 Sb at 3.07–3.18 Å, 10 Tb at 3.16–4.36 Å
Tb ×1 at 0.5964 0.3068 0.7240; neighbours 3 Au at 3.06–3.42 Å, 2 Sb at 3.14–3.21 Å, 11 Tb at 3.41–4.35 Å
Tb ×1 at 0.1232 0.5168 0.6679; neighbours 2 Sb at 3.09–3.20 Å, 10 Tb at 3.16–4.11 Å, 2 Au at 3.65–3.81 Å
Tb ×1 at 0.4421 0.8360 0.7388; neighbours 4 Au at 3.09–3.31 Å, 2 Sb at 3.15–3.27 Å, 10 Tb at 3.49–4.36 Å
Tb ×1 at 0.9274 0.4678 0.2930; neighbours 3 Au at 2.95–3.51 Å, 2 Sb at 3.16–3.24 Å, 10 Tb at 3.51–4.09 Å
Tb ×1 at 0.1116 0.9289 0.3279; neighbours 3 Au at 3.03–4.03 Å, 10 Tb at 3.05–4.09 Å, 2 Sb at 3.19–3.21 Å
Tb ×1 at 0.6301 0.1055 0.2794; neighbours 2 Sb at 3.09–3.15 Å, 3 Au at 3.12–3.28 Å, 11 Tb at 3.24–4.35 Å
Tb ×1 at 0.3313 0.4076 0.0520; neighbours 3 Au at 2.87–2.91 Å, 8 Tb at 3.16–3.90 Å, 1 Sb at 3.26 Å
Tb ×1 at 0.9730 0.1752 0.9788; neighbours 4 Au at 2.85–3.22 Å, 7 Tb at 3.05–3.85 Å
Tb ×1 at 0.9462 0.9920 0.6697; neighbours 3 Au at 2.99–4.07 Å, 2 Sb at 3.12–3.25 Å, 9 Tb at 3.18–4.11 Å
Sb ×1 at 0.2957 0.2397 0.4694; neighbours 9 Tb at 3.15–3.27 Å
Sb ×1 at 0.7532 0.7093 0.5183; neighbours 8 Tb at 3.07–3.19 Å
Au ×1 at 0.7230 0.8746 0.0044; neighbours 3 Au at 2.82–2.92 Å, 8 Tb at 2.85–4.03 Å
Au ×1 at 0.7201 0.5018 0.9803; neighbours 1 Au at 2.82 Å, 9 Tb at 2.91–4.07 Å
Au ×1 at 0.1090 0.7499 0.9995; neighbours 2 Au at 2.87–2.92 Å, 8 Tb at 2.88–3.65 Å
Au ×1 at 0.3642 0.0357 0.0133; neighbours 2 Au at 2.83–2.87 Å, 7 Tb at 2.87–3.12 Å
Volume 208.1 Å³ per formula unit, formation energy -4.82 eV per formula unit